## Relaxed crystal structure (calculated, ±0.05 eV/atom)

Lu12Fe3In2
Space group I4/mmm (No. 139), 34 atoms in the conventional cell
Cell: a = 9.499 Å, c = 9.186 Å
Lu ×8 at 0.8058 0.8058 0.5000
Lu ×16 at 0.7391 0.5000 0.6925
In ×4 at 0.5000 0.0000 0.0000
Fe ×4 at 0.0000 0.0000 0.3819
Fe ×2 at 0.0000 0.0000 0.0000
Volume 414.4 Å³ per formula unit, formation energy -0.198 eV/atom
Same arrangement of atoms: Tm12Fe3In2